Relaxed crystal structures (computed, machine-learned potential, ±1.2 kcal/mol per atom)

### VRe2Si
Space group Imm2 (No. 44), 8 atoms in the conventional cell
Cell: a = 3.047 Å, b = 4.086 Å, c = 8.602 Å
V ×2 at 0.0000 0.0000 0.2522; neighbours 8 Re at 2.55–2.96 Å, 4 Si at 2.62–2.98 Å, 2 V at 3.05 Å
Re ×2 at 0.5000 0.5000 0.2466; neighbours 4 V at 2.55 Å, 4 Si at 2.61–2.99 Å, 6 Re at 2.67–3.05 Å
Re ×2 at 0.5000 0.0000 0.0010; neighbours 4 Si at 2.55 Å, 4 V at 2.64–2.96 Å, 6 Re at 2.67–3.05 Å
Si ×2 at 0.0000 0.5000 0.0002; neighbours 8 Re at 2.55–2.99 Å, 4 V at 2.62–2.98 Å
Volume 53.6 Å³ per formula unit, formation energy -23 kcal/mol

### SmRe2
Space group P6_3/mmc (No. 194), 12 atoms in the conventional cell
Cell: a = 5.427 Å, c = 8.848 Å
Sm ×4 at 0.3333 0.6667 0.4377; neighbours 12 Re at 3.16–3.18 Å, 4 Sm at 3.32 Å
Re ×2 at 0.0000 0.0000 0.5000; neighbours 6 Re at 2.73 Å, 6 Sm at 3.18 Å
Re ×6 at 0.8299 0.1701 0.2500; neighbours 6 Re at 2.66–2.77 Å, 6 Sm at 3.16–3.18 Å
Volume 56.4 Å³ per formula unit, formation energy -6 kcal/mol

### Ta2TcRe
Space group Imm2 (No. 44), 8 atoms in the conventional cell
Cell: a = 3.168 Å, b = 4.447 Å, c = 9.078 Å
Ta ×2 at 0.0000 0.0000 0.2536; neighbours 4 Re at 2.73 Å, 4 Tc at 2.74–3.20 Å, 6 Ta at 2.82–3.17 Å
Ta ×2 at 0.5000 0.0000 0.9966; neighbours 4 Tc at 2.73 Å, 4 Re at 2.74–3.20 Å, 6 Ta at 2.82–3.17 Å
Re ×2 at 0.5000 0.5000 0.2498; neighbours 8 Ta at 2.73–3.20 Å, 4 Tc at 2.77–3.18 Å, 2 Re at 3.17 Å
Tc ×2 at 0.0000 0.5000 1.0000; neighbours 8 Ta at 2.73–3.20 Å, 4 Re at 2.77–3.18 Å, 2 Tc at 3.17 Å
Volume 64.0 Å³ per formula unit, formation energy -31 kcal/mol

### TiTa2Re
Space group Fm-3m (No. 225), 16 atoms in the conventional cell
Cell: a = 6.415 Å
Ta ×8 at 0.7500 0.7500 0.7500; neighbours 4 Ti at 2.78 Å, 4 Re at 2.78 Å, 6 Ta at 3.21 Å
Ti ×4 at 0.5000 0.5000 0.5000; neighbours 8 Ta at 2.78 Å, 6 Re at 3.21 Å
Re ×4 at 0.0000 0.0000 0.0000; neighbours 8 Ta at 2.78 Å, 6 Ti at 3.21 Å
Volume 66.0 Å³ per formula unit, formation energy -19 kcal/mol

### TiTaRe2
Space group Fm-3m (No. 225), 16 atoms in the conventional cell
Cell: a = 6.282 Å
Ta ×4 at 0.0000 0.5000 0.5000; neighbours 8 Re at 2.72 Å, 6 Ti at 3.14 Å
Ti ×4 at 0.0000 0.5000 0.0000; neighbours 8 Re at 2.72 Å, 6 Ta at 3.14 Å
Re ×8 at 0.2500 0.7500 0.2500; neighbours 4 Ti at 2.72 Å, 4 Ta at 2.72 Å, 6 Re at 3.14 Å
Volume 62.0 Å³ per formula unit, formation energy -40 kcal/mol

### TaV2Re
Space group Pm (No. 6), 4 atoms in the conventional cell
Cell: a = 2.732 Å, b = 4.336 Å, c = 5.089 Å, β = 100.58 °
Ta ×1 at 0.6307 0.5000 0.0008; neighbours 8 V at 2.64–3.11 Å, 4 Re at 2.68–3.11 Å, 2 Ta at 2.73 Å
V ×1 at 0.3702 0.0000 0.2565; neighbours 4 Re at 2.61–3.17 Å, 6 V at 2.64–3.08 Å, 4 Ta at 2.69–3.08 Å
V ×1 at 0.1218 0.5000 0.4991; neighbours 4 Ta at 2.64–3.11 Å, 6 V at 2.64–3.08 Å, 4 Re at 2.65–3.09 Å
Re ×1 at 0.8774 0.0000 0.7436; neighbours 8 V at 2.61–3.17 Å, 4 Ta at 2.68–3.11 Å, 2 Re at 2.73 Å
Volume 59.3 Å³ per formula unit, formation energy -16 kcal/mol